Relaxed crystal structures (calculated, machine-learned potential, ±0.07 eV per atom)

MoRu2B4
Space group P1 (No. 1), 7 atoms in the conventional cell
Cell: a = 4.053 Å, b = 4.354 Å, c = 4.920 Å, α = 64.67 °, β = 75.55 °, γ = 76.52 °
B ×1 at 0.3256 0.1535 0.0388; neighbours 2 B at 1.74–1.89 Å, 3 Ru at 2.18–2.20 Å, 2 Mo at 2.21–2.36 Å
B ×1 at 0.5093 0.7823 0.6541; neighbours 2 B at 1.70–1.84 Å, 3 Ru at 2.10–2.30 Å, 1 Mo at 2.28 Å
B ×1 at 0.5129 0.1660 0.3488; neighbours 2 B at 1.70–1.89 Å, 3 Ru at 2.08–2.22 Å, 1 Mo at 2.34 Å
B ×1 at 0.6624 0.8817 0.9242; neighbours 2 B at 1.74–1.84 Å, 3 Ru at 2.15–2.28 Å, 2 Mo at 2.25–2.26 Å
Mo ×1 at 0.1552 0.6716 0.1143; neighbours 6 B at 2.21–2.36 Å, 7 Ru at 2.72–3.60 Å
Ru ×1 at 0.8140 0.3458 0.9183; neighbours 6 B at 2.08–2.28 Å, 4 Mo at 2.76–3.60 Å, 3 Ru at 2.85–2.90 Å
Ru ×1 at 0.0206 0.9990 0.5015; neighbours 6 B at 2.13–2.30 Å, 3 Mo at 2.72–2.86 Å, 3 Ru at 2.85–2.90 Å
Volume 75.2 Å³ per formula unit, formation energy 0.65 eV per formula unit

Mn3Mo2H34C22N16O5
Space group C2/c (No. 15), 328 atoms in the conventional cell
Cell: a = 25.704 Å, b = 12.206 Å, c = 13.527 Å, β = 116.17 °
Mn ×4 at 0.5000 0.5847 0.2500; neighbours 4 N at 2.10–2.15 Å, 1 O at 2.19 Å
Mn ×8 at 0.2896 0.0179 0.5431; neighbours 4 N at 2.08–2.15 Å, 1 O at 2.28 Å
Mo ×8 at 0.3575 0.6919 0.8231; neighbours 7 C at 2.10–2.19 Å
H ×8 at 0.4845 0.8126 0.1865; neighbours 1 O at 0.97 Å
H ×8 at 0.4087 0.0549 0.6448; neighbours 1 O at 0.98 Å
H ×8 at 0.3982 0.9847 0.7291; neighbours 1 O at 0.97 Å
H ×8 at 0.0469 0.5852 0.9801; neighbours 1 O at 0.97 Å
H ×8 at 0.0088 0.5046 0.8882; neighbours 1 O at 0.98 Å
H ×8 at 0.1866 0.3514 0.1131; neighbours 1 C at 1.09 Å
H ×8 at 0.1138 0.3711 0.0109; neighbours 1 C at 1.09 Å
H ×8 at 0.1306 0.3762 0.1540; neighbours 1 C at 1.09 Å
H ×8 at 0.1900 0.1794 0.0284; neighbours 1 C at 1.09 Å
H ×8 at 0.1369 0.0764 0.0087; neighbours 1 C at 1.09 Å
H ×8 at 0.1171 0.1977 0.9270; neighbours 1 C at 1.09 Å
H ×8 at 0.0586 0.2379 0.1257; neighbours 1 C at 1.09 Å
H ×8 at 0.0415 0.2339 0.9828; neighbours 1 C at 1.09 Å
H ×8 at 0.0609 0.1109 0.0623; neighbours 1 C at 1.09 Å
H ×8 at 0.2128 0.1851 0.2207; neighbours 1 C at 1.09 Å
H ×8 at 0.1575 0.2144 0.2627; neighbours 1 C at 1.09 Å
H ×8 at 0.1584 0.0854 0.2014; neighbours 1 C at 1.09 Å
C ×8 at 0.4124 0.6397 0.9890; neighbours 1 N at 1.17 Å, 1 Mo at 2.15 Å
C ×8 at 0.3184 0.7985 0.6868; neighbours 1 N at 1.17 Å, 1 Mo at 2.11 Å
C ×8 at 0.4151 0.4107 0.2911; neighbours 1 N at 1.17 Å, 1 Mo at 2.12 Å
C ×8 at 0.3063 0.5949 0.6863; neighbours 1 N at 1.17 Å, 1 Mo at 2.10 Å
C ×8 at 0.2900 0.6321 0.8580; neighbours 1 N at 1.17 Å, 1 Mo at 2.12 Å
C ×8 at 0.3348 0.8252 0.9027; neighbours 1 N at 1.16 Å, 1 Mo at 2.17 Å
C ×8 at 0.4259 0.8116 0.8481; neighbours 1 N at 1.17 Å, 1 Mo at 2.19 Å
C ×8 at 0.1411 0.3384 0.0923; neighbours 3 H at 1.09 Å, 1 N at 1.49 Å
C ×8 at 0.1447 0.1638 0.0077; neighbours 3 H at 1.09 Å, 1 N at 1.49 Å
C ×8 at 0.0682 0.1987 0.0633; neighbours 3 H at 1.09 Å, 1 N at 1.49 Å
C ×8 at 0.1676 0.1723 0.2024; neighbours 3 H at 1.09 Å, 1 N at 1.49 Å
N ×8 at 0.4436 0.6142 0.0789; neighbours 1 C at 1.17 Å, 1 Mn at 2.15 Å
N ×8 at 0.3006 0.8619 0.6149; neighbours 1 C at 1.17 Å, 1 Mn at 2.10 Å
N ×8 at 0.4453 0.4747 0.2788; neighbours 1 C at 1.17 Å, 1 Mn at 2.10 Å
N ×8 at 0.2781 0.5431 0.6085; neighbours 1 C at 1.17 Å, 1 Mn at 2.15 Å
N ×8 at 0.2547 0.6012 0.8836; neighbours 1 C at 1.17 Å, 1 Mn at 2.08 Å
N ×8 at 0.3233 0.8930 0.9502; neighbours 1 C at 1.16 Å, 1 Mn at 2.11 Å
N ×8 at 0.4582 0.8843 0.8628; neighbours 1 C at 1.17 Å
N ×8 at 0.1304 0.2184 0.0913; neighbours 4 C at 1.49 Å
O ×4 at 0.0000 0.2640 0.2500; neighbours 2 H at 0.97 Å, 1 Mn at 2.19 Å
O ×8 at 0.3816 0.0436 0.6765; neighbours 2 H at 0.97 Å, 1 Mn at 2.28 Å
O ×8 at 0.0357 0.5660 0.9040; neighbours 2 H at 0.97 Å
Volume 952.3 Å³ per formula unit, formation energy -16.29 eV per formula unit

Na9Mg2Nb10Si9P9O72
Space group P1 (No. 1), 111 atoms in the conventional cell
Cell: a = 8.761 Å, b = 8.774 Å, c = 21.987 Å, α = 89.87 °, β = 89.87 °, γ = 60.07 °
Na: neighbours 6 to 7 O at 2.23–2.97 Å
Mg: neighbours 6 O at 1.98–2.26 Å
Nb: neighbours 6 O at 1.86–2.09 Å
Si: neighbours 4 O at 1.55–1.67 Å
P: neighbours 4 O at 1.48–1.57 Å
O: neighbours 0 to 1 P at 1.48–1.57 Å, 0 to 1 Nb at 1.86–2.09 Å, 0 to 1 Si at 1.55–1.67 Å, 0 to 3 Na at 2.23–2.97 Å, 0 to 1 Mg at 1.98–2.26 Å
Volume 1464.6 Å³ per formula unit, formation energy -311.92 eV per formula unit

ZnFeP2O7
Space group P2_1/c (No. 14), 44 atoms in the conventional cell
Cell: a = 6.986 Å, b = 8.391 Å, c = 8.955 Å, β = 113.12 °
Zn ×4 at 0.8005 0.9414 0.6805; neighbours 5 O at 1.95–2.10 Å
Fe ×4 at 0.2650 0.0683 0.8914; neighbours 6 O at 2.07–2.16 Å
P ×4 at 0.4403 0.7344 0.2586; neighbours 4 O at 1.49–1.60 Å
P ×4 at 0.9686 0.2236 0.5317; neighbours 4 O at 1.52–1.58 Å
O ×4 at 0.7512 0.1727 0.3985; neighbours 2 P at 1.58–1.60 Å
O ×4 at 0.3896 0.6072 0.8098; neighbours 1 P at 1.49 Å, 1 Zn at 1.95 Å
O ×4 at 0.9498 0.3854 0.6018; neighbours 1 P at 1.52 Å, 1 Zn at 2.10 Å, 1 Fe at 2.16 Å
O ×4 at 0.5268 0.1037 0.1160; neighbours 1 P at 1.52 Å, 2 Fe at 2.07–2.14 Å
O ×4 at 0.0145 0.0904 0.6558; neighbours 1 P at 1.52 Å, 1 Zn at 2.03 Å, 1 Fe at 2.16 Å
O ×4 at 0.1248 0.2697 0.9520; neighbours 1 P at 1.52 Å, 1 Zn at 2.06 Å, 1 Fe at 2.13 Å
O ×4 at 0.6198 0.7600 0.7030; neighbours 1 P at 1.52 Å, 1 Zn at 2.04 Å, 1 Fe at 2.12 Å
Volume 120.7 Å³ per formula unit, formation energy -25.33 eV per formula unit

K4Np3H8Cl7O10
Space group P-1 (No. 2), 64 atoms in the conventional cell
Cell: a = 8.860 Å, b = 11.952 Å, c = 12.333 Å, α = 65.98 °, β = 69.22 °, γ = 73.98 °
K ×2 at 0.9471 0.2182 0.8685; neighbours 3 O at 2.69–3.53 Å, 6 Cl at 3.06–3.67 Å
K ×2 at 0.4503 0.7164 0.8508; neighbours 4 O at 2.73–3.10 Å, 6 Cl at 3.08–3.93 Å
K ×2 at 0.3591 0.3964 0.8317; neighbours 4 O at 2.71–2.92 Å, 4 Cl at 3.06–3.66 Å
K ×2 at 0.8893 0.9415 0.7424; neighbours 3 O at 2.83–3.26 Å, 5 Cl at 3.14–3.55 Å
Np ×2 at 0.6008 0.9284 0.1670; neighbours 4 O at 1.81–2.56 Å, 3 Cl at 2.80–2.86 Å
Np ×2 at 0.7316 0.7521 0.5084; neighbours 4 O at 1.85–2.51 Å, 3 Cl at 2.81–2.86 Å
Np ×2 at 0.8981 0.5700 0.8326; neighbours 4 O at 1.82–2.55 Å, 3 Cl at 2.79–2.86 Å
H ×2 at 0.3398 0.7465 0.3264; neighbours 1 O at 0.97 Å
H ×2 at 0.1805 0.7170 0.6542; neighbours 1 O at 0.98 Å
H ×2 at 0.5170 0.9353 0.6350; neighbours 1 O at 0.97 Å
H ×2 at 0.8398 0.4719 0.5258; neighbours 1 O at 0.97 Å
H ×2 at 0.3890 0.9141 0.5869; neighbours 1 O at 0.98 Å
H ×2 at 0.0504 0.7610 0.5838; neighbours 1 O at 0.97 Å
H ×2 at 0.8659 0.5481 0.3859; neighbours 1 O at 0.98 Å
H ×2 at 0.4600 0.7107 0.4040; neighbours 1 O at 0.98 Å
Cl ×2 at 0.1243 0.6103 0.9248; neighbours 2 Np at 2.85 Å, 3 K at 3.15–3.67 Å
Cl ×2 at 0.6343 0.1049 0.9224; neighbours 2 Np at 2.86 Å, 4 K at 3.16–3.93 Å
Cl ×2 at 0.8444 0.0525 0.1398; neighbours 1 Np at 2.80 Å, 4 K at 3.06–3.27 Å
Cl ×2 at 0.6565 0.4387 0.8726; neighbours 1 Np at 2.79 Å, 4 K at 3.06–3.27 Å
Cl ×2 at 0.8126 0.9725 0.4877; neighbours 1 Np at 2.81 Å, 2 K at 3.14–3.30 Å
Cl ×2 at 0.4458 0.6401 0.6033; neighbours 1 Np at 2.84 Å, 2 K at 3.17–3.54 Å
Cl ×2 at 0.0751 0.7381 0.3928; neighbours 1 Np at 2.86 Å, 2 K at 3.12–3.55 Å
O ×2 at 0.7486 0.6795 0.9000; neighbours 1 Np at 1.82 Å, 3 K at 2.80–3.26 Å
O ×2 at 0.7529 0.8177 0.1038; neighbours 1 Np at 1.81 Å, 2 K at 2.69–2.71 Å
O ×2 at 0.0523 0.4584 0.7673; neighbours 1 Np at 1.84 Å, 2 K at 2.90–2.92 Å
O ×2 at 0.4462 0.0388 0.2309; neighbours 1 Np at 1.82 Å, 2 K at 2.83–2.97 Å
O ×2 at 0.7802 0.6767 0.6589; neighbours 2 Np at 1.85–2.44 Å, 1 K at 3.10 Å
O ×2 at 0.4534 0.7438 0.3190; neighbours 2 H at 0.97 Å, 1 Np at 2.56 Å, 1 K at 2.80 Å
O ×2 at 0.0627 0.7373 0.6658; neighbours 2 H at 0.97 Å, 1 Np at 2.55 Å, 1 K at 2.83 Å
O ×2 at 0.6854 0.8254 0.3572; neighbours 2 Np at 1.85–2.44 Å, 1 K at 3.53 Å
O ×2 at 0.4893 0.8761 0.6124; neighbours 2 H at 0.97 Å, 1 Np at 2.51 Å, 1 K at 2.73 Å
O ×2 at 0.8203 0.5549 0.4679; neighbours 2 H at 0.97 Å, 1 Np at 2.47 Å
Volume 551.0 Å³ per formula unit, formation energy -66.55 eV per formula unit

Na4Zn3SnP2S4O24
Space group P1 (No. 1), 114 atoms in the conventional cell
Cell: a = 8.700 Å, b = 8.700 Å, c = 21.703 Å, α = 90.00 °, β = 90.41 °, γ = 119.76 °
Na: neighbours 6 to 8 O at 2.28–3.02 Å
Zn: neighbours 5 to 6 O at 1.94–2.34 Å
Sn: neighbours 6 O at 1.96–2.09 Å
P: neighbours 4 O at 1.49–1.59 Å
S: neighbours 4 O at 1.44–1.52 Å
O: neighbours 0 to 1 S at 1.44–1.52 Å, 0 to 1 Zn at 1.94–2.34 Å, 0 to 3 Na at 2.28–3.02 Å, 0 to 1 P at 1.49–1.59 Å, 0 to 1 Sn at 1.96–2.09 Å
Volume 475.3 Å³ per formula unit, formation energy -76.10 eV per formula unit